## Crystal structures (computed, ±1.2 kcal/mol per atom)

### Mo2AlGe3
Space group P1 (No. 1), 18 atoms in the conventional cell
Cell: a = 4.797 Å, b = 4.800 Å, c = 13.406 Å, α = 90.00 °, β = 89.68 °, γ = 60.02 °
Al ×1 at 0.1650 0.1675 0.9151; neighbours 5 Ge at 2.58–2.79 Å, 5 Mo at 2.65–2.78 Å
Al ×1 at 0.1617 0.1649 0.4173; neighbours 5 Ge at 2.59–2.79 Å, 5 Mo at 2.64–2.78 Å
Al ×1 at 0.6718 0.1672 0.7508; neighbours 5 Ge at 2.58–2.78 Å, 5 Mo at 2.65–2.79 Å
Ge ×1 at 0.6695 0.1672 0.2510; neighbours 5 Mo at 2.61–2.79 Å, 5 Ge at 2.64–2.79 Å
Ge ×1 at 0.1685 0.6681 0.5839; neighbours 5 Mo at 2.58–2.79 Å, 5 Ge at 2.64–2.82 Å
Ge ×1 at 0.1623 0.6752 0.0818; neighbours 5 Mo at 2.58–2.80 Å, 5 Ge at 2.65–2.82 Å
Ge ×1 at 0.8289 0.8382 0.9138; neighbours 4 Al at 2.58–2.79 Å, 5 Mo at 2.64–2.79 Å, 1 Ge at 2.65 Å
Ge ×1 at 0.8332 0.8281 0.4171; neighbours 5 Mo at 2.62–2.78 Å, 2 Ge at 2.64 Å, 3 Al at 2.76–2.79 Å
Ge ×1 at 0.3334 0.8358 0.7525; neighbours 4 Al at 2.58–2.78 Å, 5 Mo at 2.64–2.78 Å, 1 Ge at 2.65 Å
Ge ×1 at 0.3264 0.8393 0.2522; neighbours 1 Al at 2.59 Å, 5 Mo at 2.62–2.80 Å, 4 Ge at 2.66–2.79 Å
Ge ×1 at 0.8381 0.3203 0.5834; neighbours 2 Al at 2.59 Å, 5 Mo at 2.62–2.82 Å, 3 Ge at 2.71–2.82 Å
Ge ×1 at 0.8412 0.3274 0.0810; neighbours 1 Al at 2.59 Å, 5 Mo at 2.59–2.81 Å, 4 Ge at 2.66–2.82 Å
Mo ×1 at 0.4993 0.5017 0.9198; neighbours 6 Ge at 2.58–2.79 Å, 4 Al at 2.65–2.78 Å, 4 Mo at 3.28–3.34 Å
Mo ×1 at 0.4987 0.4979 0.4167; neighbours 7 Ge at 2.61–2.78 Å, 3 Al at 2.76–2.78 Å, 4 Mo at 3.28–3.31 Å
Mo ×1 at 0.0015 0.5000 0.7467; neighbours 6 Ge at 2.58–2.78 Å, 4 Al at 2.65–2.79 Å, 4 Mo at 3.24–3.34 Å
Mo ×1 at 0.9993 0.5013 0.2471; neighbours 9 Ge at 2.62–2.80 Å, 1 Al at 2.68 Å, 4 Mo at 3.22–3.31 Å
Mo ×1 at 0.5007 0.9976 0.5833; neighbours 8 Ge at 2.62–2.82 Å, 2 Al at 2.64–2.66 Å, 4 Mo at 3.24–3.28 Å
Mo ×1 at 0.5005 0.0022 0.0865; neighbours 9 Ge at 2.61–2.81 Å, 1 Al at 2.69 Å, 4 Mo at 3.22–3.28 Å
Volume 89.1 Å³ per formula unit, formation energy -36 kcal/mol

---

### Na4Al3Ge3NO14
Space group Cc (No. 9), 100 atoms in the conventional cell
Cell: a = 12.736 Å, b = 12.725 Å, c = 9.114 Å, β = 90.34 °
Na ×4 at 0.7498 0.5746 0.1854; neighbours 4 O at 2.28–2.40 Å
Na ×4 at 0.9334 0.7501 0.8138; neighbours 4 O at 2.27–2.32 Å
Na ×4 at 0.0765 0.7463 0.3294; neighbours 5 O at 2.30–2.77 Å
Na ×4 at 0.2462 0.5755 0.6814; neighbours 4 O at 2.29–2.59 Å
Al ×4 at 0.9998 0.9990 0.2510; neighbours 4 O at 1.75 Å
Al ×4 at 0.8750 0.6249 0.5011; neighbours 4 O at 1.74 Å
Al ×4 at 0.1245 0.6251 0.0024; neighbours 4 O at 1.75 Å
Ge ×4 at 0.1240 0.1243 0.5033; neighbours 4 O at 1.74 Å
Ge ×4 at 0.9996 0.4999 0.7510; neighbours 4 O at 1.73 Å
Ge ×4 at 0.3756 0.6242 0.0000; neighbours 4 O at 1.73 Å
N ×4 at 0.7709 0.7334 0.0008; neighbours 2 O at 1.25 Å
O ×4 at 0.6090 0.5357 0.6466; neighbours 1 Ge at 1.74 Å, 1 Al at 1.75 Å, 1 Na at 2.30 Å
O ×4 at 0.9635 0.8903 0.3561; neighbours 1 Ge at 1.74 Å, 1 Al at 1.75 Å, 1 Na at 2.34 Å
O ×4 at 0.0344 0.8941 0.8612; neighbours 1 Ge at 1.74 Å, 1 Al at 1.75 Å, 1 Na at 2.28 Å
O ×4 at 0.7485 0.6055 0.4317; neighbours 1 Ge at 1.74 Å, 1 Al at 1.74 Å, 1 Na at 2.28 Å
O ×4 at 0.8961 0.7508 0.5701; neighbours 1 Ge at 1.73 Å, 1 Al at 1.74 Å, 1 Na at 2.27 Å
O ×4 at 0.8918 0.5360 0.6454; neighbours 1 Ge at 1.73 Å, 1 Al at 1.75 Å, 1 Na at 2.32 Å
O ×4 at 0.9627 0.6073 0.3563; neighbours 1 Ge at 1.73 Å, 1 Al at 1.75 Å, 1 Na at 2.30 Å
O ×4 at 0.1041 0.7506 0.0739; neighbours 1 Ge at 1.74 Å, 1 Al at 1.75 Å, 1 Na at 2.36 Å
O ×4 at 0.0361 0.6070 0.8573; neighbours 1 Ge at 1.73 Å, 1 Al at 1.75 Å, 1 Na at 2.28 Å
O ×4 at 0.1932 0.7602 0.5856; neighbours 1 N at 1.26 Å, 3 Na at 2.40–2.77 Å
O ×4 at 0.2607 0.7198 0.3807; neighbours 1 N at 1.25 Å, 2 Na at 2.32–2.41 Å
O ×4 at 0.1069 0.5352 0.1451; neighbours 1 Ge at 1.74 Å, 1 Al at 1.75 Å, 1 Na at 2.29 Å
O ×4 at 0.2499 0.6063 0.9298; neighbours 1 Ge at 1.74 Å, 1 Al at 1.75 Å, 1 Na at 2.30 Å
O ×4 at 0.3924 0.5331 0.1404; neighbours 1 Ge at 1.74 Å, 1 Al at 1.75 Å, 1 Na at 2.35 Å
Volume 369.3 Å³ per formula unit, formation energy -1348 kcal/mol

---

### Na4Al3Ge3NO15
Space group P2 (No. 3), 52 atoms in the conventional cell
Cell: a = 8.959 Å, b = 9.130 Å, c = 9.062 Å, β = 90.17 °
Na ×2 at 0.1781 0.8165 0.1788; neighbours 6 O at 2.27–2.87 Å
Na ×2 at 0.3219 0.6831 0.6859; neighbours 4 O at 2.27–2.37 Å
Na ×2 at 0.3315 0.3216 0.3232; neighbours 4 O at 2.30–2.48 Å
Na ×2 at 0.1783 0.1884 0.8207; neighbours 6 O at 2.28–2.89 Å
Al ×2 at 0.2490 0.0017 0.4998; neighbours 4 O at 1.75 Å
Al ×1 at 0.5000 0.7530 0.0000; neighbours 4 O at 1.74 Å
Al ×2 at 0.9990 0.5013 0.7478; neighbours 4 O at 1.74 Å
Al ×1 at 0.5000 0.2505 0.0000; neighbours 4 O at 1.74 Å
Ge ×2 at 0.5002 0.0017 0.2497; neighbours 4 O at 1.73 Å
Ge ×1 at 0.0000 0.7510 0.5000; neighbours 4 O at 1.74 Å
Ge ×2 at 0.7495 0.5015 0.9986; neighbours 4 O at 1.73 Å
Ge ×1 at 0.0000 0.2523 0.5000; neighbours 4 O at 1.74 Å
N ×1 at 0.0000 0.0020 0.0000; neighbours 4 O at 1.34 Å
N ×1 at 0.5000 0.5437 0.5000; neighbours 2 O at 1.26 Å
O ×2 at 0.3556 0.9302 0.6444; neighbours 1 Ge at 1.73 Å, 1 Al at 1.75 Å, 1 Na at 2.31 Å
O ×2 at 0.1434 0.8570 0.4281; neighbours 1 Ge at 1.74 Å, 1 Al at 1.75 Å, 1 Na at 2.31 Å
O ×2 at 0.4292 0.8584 0.1449; neighbours 1 Ge at 1.74 Å, 1 Al at 1.75 Å, 1 Na at 2.30 Å
O ×2 at 0.3540 0.6463 0.9323; neighbours 1 Ge at 1.73 Å, 1 Al at 1.74 Å, 1 Na at 2.27 Å
O ×2 at 0.0718 0.6447 0.6422; neighbours 1 Ge at 1.74 Å, 1 Al at 1.75 Å, 1 Na at 2.30 Å
O ×2 at 0.1476 0.5711 0.1476; neighbours 1 Ge at 1.74 Å, 1 Al at 1.74 Å, 1 Na at 2.27 Å
O ×2 at 0.4487 0.4702 0.6054; neighbours 1 N at 1.26 Å, 2 Na at 2.37–2.48 Å
O ×2 at 0.1427 0.4326 0.8579; neighbours 1 Ge at 1.74 Å, 1 Al at 1.74 Å, 1 Na at 2.28 Å
O ×2 at 0.0739 0.3583 0.3588; neighbours 1 Ge at 1.74 Å, 1 Al at 1.75 Å, 1 Na at 2.36 Å
O ×2 at 0.3557 0.3574 0.0709; neighbours 1 Ge at 1.73 Å, 1 Al at 1.74 Å, 1 Na at 2.32 Å
O ×2 at 0.5714 0.1440 0.1441; neighbours 1 Ge at 1.74 Å, 1 Al at 1.75 Å, 1 Na at 2.30 Å
O ×2 at 0.1433 0.1457 0.5722; neighbours 1 Ge at 1.74 Å, 1 Al at 1.75 Å, 1 Na at 2.31 Å
O ×2 at 0.3562 0.0727 0.3558; neighbours 1 Ge at 1.74 Å, 1 Al at 1.75 Å, 1 Na at 2.30 Å
O ×2 at 0.9201 0.9049 0.0781; neighbours 1 N at 1.34 Å, 3 Na at 2.61–2.89 Å
O ×2 at 0.9208 0.0989 0.9207; neighbours 1 N at 1.34 Å, 3 Na at 2.61–2.87 Å
Volume 370.6 Å³ per formula unit, formation energy -1318 kcal/mol

---

### Na2Al2Ge3O12
Space group Fdd2 (No. 43), 152 atoms in the conventional cell
Cell: a = 18.255 Å, b = 18.452 Å, c = 6.927 Å
Na ×16 at 0.5255 0.7838 0.1222; neighbours 6 O at 2.31–2.52 Å
Al ×16 at 0.7174 0.8478 0.1336; neighbours 4 O at 1.74–1.76 Å
Ge ×16 at 0.5992 0.9686 0.1372; neighbours 4 O at 1.72–1.75 Å
Ge ×8 at 0.5000 0.0000 0.7612; neighbours 4 O at 1.73 Å
O ×16 at 0.6897 0.9392 0.1254; neighbours 1 Ge at 1.74 Å, 1 Al at 1.76 Å, 2 Na at 2.40–2.52 Å
O ×16 at 0.2749 0.0778 0.5624; neighbours 2 Na at 2.45–2.47 Å
O ×16 at 0.5059 0.0767 0.6185; neighbours 1 Ge at 1.73 Å, 1 Al at 1.74 Å
O ×16 at 0.3290 0.7530 0.1526; neighbours 2 Ge at 1.74 Å
O ×16 at 0.4601 0.0975 0.2188; neighbours 1 Ge at 1.72 Å, 1 Al at 1.75 Å, 1 Na at 2.31 Å
O ×16 at 0.3514 0.2098 0.0488; neighbours 1 Ge at 1.73 Å, 1 Al at 1.75 Å, 1 Na at 2.31 Å
Volume 291.7 Å³ per formula unit, formation energy -843 kcal/mol

---

### Na4Al3Ge3O13
Space group R3c (No. 161), 138 atoms in the conventional cell
Cell: a = 12.537 Å, c = 15.335 Å
Na ×6 at 0.0000 0.0000 0.6530; neighbours 4 O at 2.31–2.48 Å
Na ×18 at 0.2082 0.1042 0.4459; neighbours 4 O at 2.31–2.37 Å
Al ×18 at 0.9998 0.2500 0.7469; neighbours 4 O at 1.75 Å
Ge ×18 at 0.9999 0.7500 0.7469; neighbours 4 O at 1.74 Å
O ×18 at 0.9074 0.0917 0.7289; neighbours 1 Ge at 1.74 Å, 1 Al at 1.75 Å, 1 Na at 2.31 Å
O ×18 at 0.2790 0.0017 0.3578; neighbours 1 Ge at 1.74 Å, 1 Al at 1.75 Å, 1 Na at 2.32 Å
O ×18 at 0.2796 0.2781 0.3584; neighbours 1 Ge at 1.74 Å, 1 Al at 1.75 Å, 1 Na at 2.33 Å
O ×18 at 0.3718 0.1855 0.5424; neighbours 1 Ge at 1.74 Å, 1 Al at 1.75 Å, 1 Na at 2.31 Å
O ×6 at 0.0000 0.0000 0.9914; neighbours 4 Na at 2.37–2.48 Å
Volume 347.9 Å³ per formula unit, formation energy -1299 kcal/mol

---

### NaAlGeO4
Space group P2_1/c (No. 14), 84 atoms in the conventional cell
Cell: a = 8.751 Å, b = 8.218 Å, c = 17.661 Å, β = 119.60 °
Na ×4 at 0.7879 0.0258 0.5653; neighbours 6 O at 2.31–2.92 Å
Na ×4 at 0.8579 0.4670 0.5903; neighbours 6 O at 2.35–2.87 Å
Na ×4 at 0.4971 0.4552 0.7533; neighbours 4 O at 2.35–2.90 Å
Al ×4 at 0.1511 0.1656 0.5923; neighbours 4 O at 1.75 Å
Al ×4 at 0.5237 0.1692 0.9230; neighbours 4 O at 1.75 Å
Al ×4 at 0.8142 0.1699 0.7365; neighbours 4 O at 1.74 Å
Ge ×4 at 0.4688 0.2824 0.5789; neighbours 4 O at 1.74 Å
Ge ×4 at 0.8475 0.2770 0.9092; neighbours 4 O at 1.74 Å
Ge ×4 at 0.1865 0.2824 0.7671; neighbours 4 O at 1.73 Å
O ×4 at 0.9091 0.4699 0.8933; neighbours 1 Ge at 1.74 Å, 1 Al at 1.75 Å, 1 Na at 2.42 Å
O ×4 at 0.3800 0.4763 0.5502; neighbours 1 Ge at 1.74 Å, 1 Al at 1.75 Å, 1 Na at 2.37 Å
O ×4 at 0.2408 0.4768 0.8115; neighbours 1 Ge at 1.74 Å, 1 Al at 1.75 Å, 2 Na at 2.34–2.90 Å
O ×4 at 0.9003 0.1450 0.8487; neighbours 1 Ge at 1.74 Å, 1 Al at 1.75 Å, 1 Na at 2.35 Å
O ×4 at 0.2954 0.1487 0.5509; neighbours 1 Ge at 1.74 Å, 1 Al at 1.75 Å, 1 Na at 2.31 Å
O ×4 at 0.6217 0.2728 0.8713; neighbours 1 Ge at 1.75 Å, 1 Al at 1.75 Å, 1 Na at 2.35 Å
O ×4 at 0.2956 0.1504 0.8547; neighbours 1 Ge at 1.74 Å, 1 Al at 1.76 Å, 1 Na at 2.51 Å
O ×4 at 0.9553 0.2669 0.5203; neighbours 1 Ge at 1.74 Å, 1 Al at 1.76 Å, 2 Na at 2.45–2.80 Å
O ×4 at 0.5780 0.2336 0.5219; neighbours 1 Ge at 1.74 Å, 1 Al at 1.76 Å, 2 Na at 2.34–2.87 Å
O ×4 at 0.9602 0.2582 0.7080; neighbours 1 Ge at 1.73 Å, 1 Al at 1.74 Å, 2 Na at 2.50–2.92 Å
O ×4 at 0.2635 0.2380 0.1935; neighbours 1 Ge at 1.74 Å, 1 Al at 1.75 Å, 1 Na at 2.38 Å
O ×4 at 0.6161 0.2224 0.1904; neighbours 1 Ge at 1.74 Å, 1 Al at 1.75 Å, 1 Na at 2.36 Å
Volume 92.0 Å³ per formula unit, formation energy -419 kcal/mol

## Crystal structures (±3 kJ/mol per atom)

### Na2AlGeP3O12
Space group Cc (No. 9), 76 atoms in the conventional cell
Cell: a = 14.496 Å, b = 8.313 Å, c = 8.515 Å, β = 124.09 °
Na ×4 at 0.0028 0.6091 0.7513; neighbours 8 O at 2.28–2.55 Å
Na ×4 at 0.7500 0.7480 0.4944; neighbours 6 O at 2.34–2.47 Å
Al ×4 at 0.1044 0.2480 0.0639; neighbours 6 O at 1.81–1.92 Å
Ge ×4 at 0.8969 0.7530 0.9395; neighbours 6 O at 1.82–1.91 Å
P ×4 at 0.1445 0.3874 0.7468; neighbours 4 O at 1.51–1.56 Å
P ×4 at 0.9999 0.9628 0.7526; neighbours 4 O at 1.49–1.56 Å
P ×4 at 0.8578 0.3894 0.7595; neighbours 4 O at 1.50–1.55 Å
O ×4 at 0.1269 0.3630 0.9034; neighbours 1 P at 1.51 Å, 1 Al at 1.84 Å, 1 Na at 2.55 Å
O ×4 at 0.0643 0.0651 0.9255; neighbours 1 P at 1.49 Å, 1 Al at 1.81 Å
O ×4 at 0.9568 0.3261 0.9449; neighbours 1 P at 1.51 Å, 1 Al at 1.90 Å, 1 Na at 2.36 Å
O ×4 at 0.8756 0.6297 0.0971; neighbours 1 P at 1.55 Å, 1 Ge at 1.85 Å, 1 Na at 2.52 Å
O ×4 at 0.9262 0.9402 0.0692; neighbours 1 P at 1.54 Å, 1 Ge at 1.82 Å
O ×4 at 0.0454 0.6832 0.0569; neighbours 1 P at 1.56 Å, 1 Ge at 1.89 Å, 1 Na at 2.39 Å
O ×4 at 0.7531 0.6856 0.2208; neighbours 1 P at 1.50 Å, 1 Al at 1.86 Å, 1 Na at 2.41 Å
O ×4 at 0.0801 0.1478 0.2415; neighbours 1 P at 1.53 Å, 1 Al at 1.92 Å, 2 Na at 2.33 Å
O ×4 at 0.1509 0.4316 0.2287; neighbours 1 P at 1.52 Å, 1 Al at 1.92 Å, 2 Na at 2.29–2.42 Å
O ×4 at 0.2466 0.3031 0.7762; neighbours 1 P at 1.53 Å, 1 Ge at 1.86 Å, 1 Na at 2.47 Å
O ×4 at 0.9145 0.8531 0.7578; neighbours 1 P at 1.56 Å, 1 Ge at 1.90 Å, 2 Na at 2.34–2.42 Å
O ×4 at 0.8534 0.5753 0.7698; neighbours 1 P at 1.55 Å, 1 Ge at 1.91 Å, 2 Na at 2.28–2.42 Å
Volume 212.5 Å³ per formula unit, formation energy −4779 kJ/mol

### Na5Al3GeP6O24
Space group P1 (No. 1), 117 atoms in the conventional cell
Cell: a = 8.409 Å, b = 8.410 Å, c = 21.082 Å, α = 89.82 °, β = 89.97 °, γ = 60.06 °
Na: neighbours 6 to 9 O at 2.25–3.04 Å
Al: neighbours 6 O at 1.78–2.00 Å
Ge: neighbours 6 O at 1.80–1.95 Å
P: neighbours 4 O at 1.50–1.58 Å
O: neighbours 1 P at 1.50–1.58 Å, 0 to 1 Al at 1.78–2.00 Å, 0 to 3 Na at 2.25–3.04 Å, 0 to 1 Ge at 1.80–1.95 Å
Volume 430.6 Å³ per formula unit, formation energy −10235 kJ/mol